## Crystal structures (calculated, ±3 kJ/mol per atom)

### CuPrSO
Space group P4/nmm (No. 129), 8 atoms in the conventional cell, origin choice 2
Cell: a = 3.908 Å, c = 8.352 Å
Pr ×2 at 0.7500 0.7500 0.8529; neighbours 4 O at 2.31 Å, 4 S at 3.16 Å
Cu ×2 at 0.2500 0.7500 0.5000; neighbours 4 S at 2.41 Å
S ×2 at 0.2500 0.2500 0.6685; neighbours 4 Cu at 2.41 Å, 4 Pr at 3.16 Å
O ×2 at 0.7500 0.2500 0.0000; neighbours 4 Pr at 2.31 Å
Volume 63.8 Å³ per formula unit, formation energy -888 kJ/mol
Same arrangement of atoms: AgBaSeF, CuCeSO, CuLaSeO, AgBaSF

---

### MoWTe2SeS
Space group P3m1 (No. 156), 12 atoms in the conventional cell
Cell: a = 3.352 Å, c = 35.081 Å
Te ×1 at 0.3333 0.6667 0.7096; neighbours 3 Mo at 2.68 Å
Te ×1 at 0.6667 0.3333 0.0452; neighbours 3 Mo at 2.68 Å
Te ×1 at 0.6667 0.3333 0.1514; neighbours 3 Mo at 2.69 Å
Te ×1 at 0.3333 0.6667 0.6033; neighbours 3 Mo at 2.69 Å
Mo ×1 at 0.3333 0.6667 0.0982; neighbours 6 Te at 2.68 Å, 6 Mo at 3.35 Å
Mo ×1 at 0.6667 0.3333 0.6565; neighbours 6 Te at 2.68 Å, 6 Mo at 3.35 Å
W ×1 at 0.3333 0.6667 0.4627; neighbours 6 Se at 2.54 Å
W ×1 at 0.6667 0.3333 0.2855; neighbours 6 S at 2.45 Å
Se ×1 at 0.6667 0.3333 0.4158; neighbours 3 W at 2.54 Å
Se ×1 at 0.6667 0.3333 0.5096; neighbours 3 W at 2.54 Å
S ×1 at 0.3333 0.6667 0.3284; neighbours 3 W at 2.45 Å
S ×1 at 0.3333 0.6667 0.2426; neighbours 3 W at 2.45 Å
Volume 170.6 Å³ per formula unit, formation energy -271 kJ/mol

---

### Al4Fe3O12
Space group P1 (No. 1), 38 atoms in the conventional cell
Cell: a = 5.669 Å, b = 5.719 Å, c = 13.850 Å, α = 89.09 °, β = 89.84 °, γ = 60.29 °
Al ×1 at 0.8412 0.8053 0.3314; neighbours 6 O at 1.83–2.07 Å
Al ×1 at 0.6693 0.1660 0.1698; neighbours 6 O at 1.85–1.96 Å
Al ×1 at 0.1740 0.6579 0.1688; neighbours 6 O at 1.85–1.96 Å
Al ×1 at 0.0094 0.9762 0.4958; neighbours 6 O at 1.81–2.28 Å
Al ×1 at 0.3255 0.3322 0.8303; neighbours 6 O at 1.83–2.01 Å
Al ×1 at 0.5188 0.9725 0.4959; neighbours 6 O at 1.82–2.31 Å
Al ×1 at 0.3230 0.8481 0.8306; neighbours 6 O at 1.82–2.02 Å
Al ×1 at 0.8408 0.3300 0.8297; neighbours 6 O at 1.83–1.99 Å
Fe ×1 at 0.1668 0.1584 0.0414; neighbours 4 O at 1.85–1.91 Å
Fe ×1 at 0.4980 0.4993 0.3700; neighbours 4 O at 1.84–1.94 Å
Fe ×1 at 0.8280 0.8414 0.7132; neighbours 4 O at 1.85–1.89 Å
Fe ×1 at 0.1813 0.1615 0.2995; neighbours 4 O at 1.85–1.94 Å
Fe ×1 at 0.4961 0.5101 0.6231; neighbours 4 O at 1.61–1.80 Å
Fe ×1 at 0.5034 0.5018 0.9932; neighbours 6 O at 1.78–2.01 Å
O ×1 at 0.3466 0.3427 0.0865; neighbours 2 Fe at 1.91–2.01 Å, 2 Al at 1.95 Å
O ×1 at 0.4980 0.4845 0.2374; neighbours 1 Fe at 1.84 Å, 2 Al at 1.85 Å
O ×1 at 0.3180 0.7977 0.0750; neighbours 2 Fe at 1.85–1.88 Å, 1 Al at 1.90 Å
O ×1 at 0.8054 0.3127 0.0755; neighbours 2 Fe at 1.85–1.88 Å, 1 Al at 1.90 Å
O ×1 at 0.5333 0.0059 0.2533; neighbours 2 Al at 1.85–1.88 Å, 1 Fe at 1.85 Å
O ×1 at 0.6623 0.6913 0.4130; neighbours 2 Al at 1.82 Å, 1 Fe at 1.86 Å
O ×1 at 0.0186 0.5145 0.2530; neighbours 2 Al at 1.83–1.87 Å, 1 Fe at 1.86 Å
O ×1 at 0.8083 0.8840 0.5776; neighbours 2 Al at 1.84 Å, 1 Fe at 1.89 Å
O ×1 at 0.6864 0.1327 0.4213; neighbours 3 Al at 1.89–2.07 Å, 1 Fe at 1.94 Å
O ×1 at 0.8401 0.8387 0.1000; neighbours 2 Al at 1.90 Å
O ×1 at 0.1427 0.6976 0.4128; neighbours 2 Al at 1.81–1.88 Å, 1 Fe at 1.86 Å
O ×1 at 0.9970 0.9845 0.2456; neighbours 3 Al at 1.92–2.02 Å, 1 Fe at 1.94 Å
O ×1 at 0.8063 0.3544 0.5871; neighbours 1 Fe at 1.61 Å, 1 Al at 2.28 Å
O ×1 at 0.0018 0.0125 0.7647; neighbours 2 Al at 1.82 Å, 1 Fe at 1.85 Å
O ×1 at 0.3328 0.8362 0.5766; neighbours 1 Fe at 1.73 Å, 2 Al at 1.94 Å
O ×1 at 0.1812 0.1439 0.4375; neighbours 2 Al at 1.84 Å, 1 Fe at 1.91 Å
O ×1 at 0.1650 0.1673 0.9054; neighbours 1 Fe at 1.88 Å, 3 Al at 1.90 Å
O ×1 at 0.0014 0.4943 0.7648; neighbours 2 Al at 1.83 Å, 1 Fe at 1.85 Å
O ×1 at 0.4836 0.0121 0.7656; neighbours 2 Al at 1.83 Å, 1 Fe at 1.85 Å
O ×1 at 0.3404 0.3559 0.5878; neighbours 1 Fe at 1.61 Å, 1 Al at 2.31 Å
O ×1 at 0.2160 0.6398 0.9081; neighbours 1 Fe at 1.84 Å, 2 Al at 1.90 Å
O ×1 at 0.6372 0.2206 0.9085; neighbours 1 Fe at 1.84 Å, 2 Al at 1.89 Å
O ×1 at 0.4969 0.5082 0.7530; neighbours 1 Fe at 1.80 Å, 3 Al at 1.99–2.02 Å
O ×1 at 0.6422 0.6430 0.9104; neighbours 1 Fe at 1.78 Å, 2 Al at 1.93 Å
Volume 195.0 Å³ per formula unit, formation energy -4187 kJ/mol

---

### CaGa2S4
Space group P2_1/c (No. 14), 56 atoms in the conventional cell
Cell: a = 7.204 Å, b = 26.959 Å, c = 6.815 Å, β = 109.44 °
Ca ×4 at 0.8273 0.5711 0.4423; neighbours 7 S at 2.81–3.07 Å
Ca ×4 at 0.4561 0.6931 0.9023; neighbours 7 S at 2.84–3.04 Å
Ga ×4 at 0.9494 0.7342 0.5822; neighbours 4 S at 2.25–2.31 Å
Ga ×4 at 0.2097 0.6502 0.3682; neighbours 4 S at 2.24–2.32 Å
Ga ×4 at 0.2284 0.5522 0.0522; neighbours 4 S at 2.25–2.32 Å
Ga ×4 at 0.4854 0.5643 0.7663; neighbours 4 S at 2.22–2.30 Å
S ×4 at 0.5107 0.5974 0.0857; neighbours 2 Ga at 2.30 Å, 2 Ca at 2.81–2.84 Å
S ×4 at 0.0063 0.5991 0.1339; neighbours 2 Ga at 2.24 Å, 1 Ca at 2.91 Å
S ×4 at 0.7406 0.7534 0.7540; neighbours 2 Ga at 2.25 Å, 2 Ca at 2.96–3.04 Å
S ×4 at 0.0720 0.6568 0.6296; neighbours 2 Ga at 2.25–2.32 Å, 2 Ca at 2.93 Å
S ×4 at 0.1858 0.5289 0.7156; neighbours 2 Ga at 2.28–2.30 Å, 2 Ca at 2.87–2.89 Å
S ×4 at 0.2385 0.7790 0.6921; neighbours 2 Ga at 2.30 Å, 2 Ca at 2.89–3.00 Å
S ×4 at 0.2819 0.4862 0.2653; neighbours 2 Ga at 2.22–2.25 Å, 1 Ca at 2.83 Å
S ×4 at 0.5231 0.6305 0.5717; neighbours 2 Ga at 2.28 Å, 2 Ca at 2.98–3.07 Å
Volume 156.0 Å³ per formula unit, formation energy -912 kJ/mol